## Crystal structure (calculated, ±1.2 kcal/mol per atom)

Ni3H6SO3
Space group P1 (No. 1), 13 atoms in the conventional cell
Cell: a = 4.232 Å, b = 5.167 Å, c = 5.476 Å, α = 97.29 °, β = 107.65 °, γ = 95.14 °
Ni ×1; neighbours 2 H at 1.65–1.69 Å, 2 O at 1.94–2.06 Å
Ni ×1; neighbours 2 H at 1.77 Å, 3 O at 1.98–2.07 Å
Ni ×1; neighbours 2 H at 1.67–1.79 Å, 2 O at 1.98–2.00 Å
H ×1; neighbours 3 Ni at 1.67–1.77 Å
H ×1; neighbours 3 Ni at 1.65–1.79 Å
H ×1
H ×1; neighbours 1 O at 0.96 Å
H ×1
H ×1; neighbours 1 O at 0.99 Å
S ×1; neighbours 1 O at 1.65 Å
O ×1; neighbours 1 S at 1.65 Å, 2 Ni at 2.00–2.07 Å
O ×1; neighbours 1 H at 0.99 Å, 3 Ni at 1.98–2.06 Å
O ×1; neighbours 1 H at 0.96 Å, 2 Ni at 1.94–1.98 Å
Volume 112.1 Å³ per formula unit, formation energy -127 kcal/mol